Crystal structures (computed, ±0.7 kcal/mol per atom)

Li8Fe7TiP12O48
Space group P1 (No. 1), 76 atoms in the conventional cell
Cell: a = 8.447 Å, b = 8.593 Å, c = 11.847 Å, α = 89.91 °, β = 89.71 °, γ = 89.82 °
Li: neighbours 4 O at 1.84–2.04 Å
Ti: neighbours 6 O at 1.85–2.00 Å
Fe: neighbours 6 O at 1.78–2.19 Å
P: neighbours 4 O at 1.50–1.60 Å
O: neighbours 1 P at 1.50–1.60 Å, 0 to 1 Fe at 1.78–2.19 Å, 0 to 1 Li at 1.84–2.04 Å, 0 to 1 Ti at 1.85–2.00 Å
Volume 859.9 Å³ per formula unit, formation energy -4104 kcal/mol

---

Li8Fe9Ti7P24O96
Space group P1 (No. 1), 144 atoms in the conventional cell
Cell: a = 8.502 Å, b = 8.745 Å, c = 23.781 Å, α = 89.80 °, β = 89.86 °, γ = 89.93 °
Li: neighbours 4 O at 1.89–2.06 Å
Ti: neighbours 6 O at 1.82–2.15 Å
Fe: neighbours 6 O at 1.78–2.11 Å
P: neighbours 4 O at 1.49–1.60 Å
O: neighbours 1 P at 1.49–1.60 Å, 0 to 1 Fe at 1.78–2.11 Å, 0 to 1 Ti at 1.82–2.15 Å, 0 to 1 Li at 1.89–2.06 Å
Volume 1768.1 Å³ per formula unit, formation energy -7872 kcal/mol